# Crystal structures (computed, ±0.7 kcal/mol per atom)

### Cs2TlFeF6
Space group Fm-3m (No. 225), 40 atoms in the conventional cell
Cell: a = 9.147 Å
Cs ×8 at 0.7500 0.7500 0.7500; neighbours 12 F at 3.25 Å
Tl ×4 at 0.0000 0.0000 0.0000; neighbours 6 F at 2.64 Å
Fe ×4 at 0.5000 0.0000 0.0000; neighbours 6 F at 1.93 Å
F ×24 at 0.0000 0.7114 0.0000; neighbours 1 Fe at 1.93 Å, 1 Tl at 2.64 Å, 4 Cs at 3.25 Å
Volume 191.3 Å³ per formula unit, formation energy -617 kcal/mol
Same arrangement of atoms: Cs2AlInH6

### CsFeVF6
Space group Imma (No. 74), 36 atoms in the conventional cell
Cell: a = 7.233 Å, b = 7.525 Å, c = 10.400 Å
Cs ×4 at 0.0000 0.2500 0.6288; neighbours 18 F at 3.13–3.81 Å
V ×4 at 0.0000 0.5000 0.0000; neighbours 6 F at 1.91–1.97 Å
Fe ×4 at 0.7500 0.2500 0.2500; neighbours 6 F at 1.98–2.09 Å
F ×4 at 0.5000 0.2500 0.5565; neighbours 2 V at 1.97 Å, 3 Cs at 3.27–3.69 Å
F ×4 at 0.0000 0.7500 0.6716; neighbours 2 Fe at 1.98 Å, 3 Cs at 3.13–3.79 Å
F ×16 at 0.3121 0.4586 0.3752; neighbours 1 V at 1.91 Å, 1 Fe at 2.09 Å, 3 Cs at 3.15–3.81 Å
Volume 141.5 Å³ per formula unit, formation energy -619 kcal/mol

### Cs2HgGaF6
Space group Fm-3m (No. 225), 40 atoms in the conventional cell
Cell: a = 8.918 Å
Cs ×8 at 0.2500 0.7500 0.7500; neighbours 12 F at 3.17 Å
Ga ×4 at 0.0000 0.5000 0.0000; neighbours 6 F at 1.90 Å
Hg ×4 at 0.5000 0.0000 0.5000; neighbours 6 F at 2.56 Å
F ×24 at 0.2131 0.0000 0.5000; neighbours 1 Ga at 1.90 Å, 1 Hg at 2.56 Å, 4 Cs at 3.17 Å
Volume 177.3 Å³ per formula unit, formation energy -595 kcal/mol
Same arrangement of atoms: Sr2SmVO6, Rb2TlAlH6, Cs2KGaCl6, Rb2AgCrF6

### Cs2InGaF6
Space group Fm-3m (No. 225), 40 atoms in the conventional cell
Cell: a = 9.157 Å
Cs ×8 at 0.7500 0.7500 0.2500; neighbours 12 F at 3.24 Å
In ×4 at 0.0000 0.0000 0.0000; neighbours 6 F at 2.07 Å
Ga ×4 at 0.5000 0.0000 0.0000
F ×24 at 0.7742 0.0000 0.0000; neighbours 1 In at 2.07 Å, 4 Cs at 3.24 Å
Volume 191.9 Å³ per formula unit, formation energy -620 kcal/mol

---

### Cs2LiGaF6
Space group P-3m1 (No. 164), 10 atoms in the conventional cell
Cell: a = 6.172 Å, c = 5.017 Å
Cs ×2 at 0.6667 0.3333 0.7248; neighbours 12 F at 3.11–3.28 Å
Li ×1 at 0.0000 0.0000 0.5000; neighbours 6 F at 2.01 Å
Ga ×1 at 0.0000 0.0000 0.0000; neighbours 6 F at 1.89 Å
F ×6 at 0.2787 0.1393 0.2306; neighbours 1 Ga at 1.89 Å, 1 Li at 2.01 Å, 4 Cs at 3.11–3.28 Å
Volume 165.5 Å³ per formula unit, formation energy -717 kcal/mol
Same arrangement of atoms: Cs2LiCrF6

### CsMgGaF6
Space group Imma (No. 74), 36 atoms in the conventional cell
Cell: a = 7.182 Å, b = 7.219 Å, c = 10.173 Å
Cs ×4 at 0.5000 0.7500 0.1185; neighbours 18 F at 3.03–3.68 Å
Mg ×4 at 0.7500 0.2500 0.2500; neighbours 6 F at 1.93–1.99 Å
Ga ×4 at 0.0000 0.5000 0.0000; neighbours 6 F at 1.86–1.92 Å
F ×4 at 0.0000 0.7500 0.0634; neighbours 2 Ga at 1.92 Å, 3 Cs at 3.24–3.63 Å
F ×4 at 0.5000 0.2500 0.1796; neighbours 2 Mg at 1.93 Å, 3 Cs at 3.03–3.66 Å
F ×16 at 0.8147 0.9474 0.8781; neighbours 1 Ga at 1.86 Å, 1 Mg at 1.99 Å, 3 Cs at 3.14–3.68 Å
Volume 131.9 Å³ per formula unit, formation energy -700 kcal/mol

### Cs2NaGaF6
Space group Fm-3m (No. 225), 40 atoms in the conventional cell
Cell: a = 8.616 Å
Cs ×8 at 0.7500 0.2500 0.2500; neighbours 12 F at 3.06 Å
Na ×4 at 0.0000 0.0000 0.5000; neighbours 6 F at 2.40 Å
Ga ×4 at 0.0000 0.5000 0.5000; neighbours 6 F at 1.90 Å
F ×24 at 0.7210 0.0000 0.5000; neighbours 1 Ga at 1.90 Å, 1 Na at 2.40 Å, 4 Cs at 3.06 Å
Volume 159.9 Å³ per formula unit, formation energy -715 kcal/mol
Same arrangement of atoms: Rb2HgGaBr6, Ba2MnMoO6, Rb2TlInF6, NaBa2ReO6

### CsNiGaF6
Space group Imma (No. 74), 36 atoms in the conventional cell
Cell: a = 7.195 Å, b = 7.241 Å, c = 10.183 Å
Cs ×4 at 0.0000 0.7500 0.1222; neighbours 18 F at 3.01–3.67 Å
Ga ×4 at 0.5000 0.5000 0.0000; neighbours 6 F at 1.86–1.91 Å
Ni ×4 at 0.2500 0.2500 0.2500; neighbours 6 F at 1.96–2.01 Å
F ×4 at 0.5000 0.7500 0.0598; neighbours 2 Ga at 1.91 Å, 3 Cs at 3.24–3.65 Å
F ×4 at 0.0000 0.2500 0.1735; neighbours 2 Ni at 1.96 Å, 3 Cs at 3.01–3.66 Å
F ×16 at 0.8147 0.4522 0.3772; neighbours 1 Ga at 1.86 Å, 1 Ni at 2.01 Å, 3 Cs at 3.13–3.67 Å
Volume 132.6 Å³ per formula unit, formation energy -588 kcal/mol

### CsRb2GaF6
Space group Fm-3m (No. 225), 40 atoms in the conventional cell
Cell: a = 9.217 Å
Cs ×4 at 0.0000 0.0000 0.0000; neighbours 6 F at 2.73 Å
Rb ×8 at 0.7500 0.7500 0.2500; neighbours 12 F at 3.29 Å
Ga ×4 at 0.0000 0.0000 0.5000; neighbours 6 F at 1.88 Å
F ×24 at 0.2042 0.0000 0.5000; neighbours 1 Ga at 1.88 Å, 1 Cs at 2.73 Å, 4 Rb at 3.29 Å
Volume 195.7 Å³ per formula unit, formation energy -693 kcal/mol
Same arrangement of atoms: K2TlIrF6

### Cs2GeF6
Space group Fm-3m (No. 225), 36 atoms in the conventional cell
Cell: a = 8.880 Å
Cs ×8 at 0.2500 0.7500 0.7500; neighbours 12 F at 3.17 Å
Ge ×4 at 0.0000 0.0000 0.0000; neighbours 6 F at 1.79 Å
F ×24 at 0.5000 0.2981 0.0000; neighbours 1 Ge at 1.79 Å, 4 Cs at 3.17 Å
Volume 175.1 Å³ per formula unit, formation energy -629 kcal/mol
Same arrangement of atoms: Rb2GeF6, Cs2MnCl6, Rb2PtH6, Tl2SiF6